# Crystal structure (computed, ±0.7 kcal/mol per atom)

SbBr3
Space group Pnma (No. 62), 16 atoms in the conventional cell
Cell: a = 8.140 Å, b = 9.749 Å, c = 6.613 Å
Sb ×4 at 0.9864 0.2500 0.4752; neighbours 3 Br at 2.52–2.53 Å
Br ×8 at 0.8166 0.9347 0.6419; neighbours 1 Sb at 2.53 Å
Br ×4 at 0.5699 0.2500 0.6584; neighbours 1 Sb at 2.52 Å
Volume 131.2 Å³ per formula unit, formation energy −60 kcal/mol